Relaxed crystal structures (calculated, ±0.03 eV per atom)

NiEuO3
Space group Pm-3m (No. 221), 5 atoms in the conventional cell
Cell: a = 3.729 Å
Eu ×1 at 0.0000 0.0000 0.0000
Ni ×1 at 0.5000 0.5000 0.5000
O ×3 at 0.0000 0.5000 0.5000
Volume 51.9 Å³ per formula unit, formation energy -10.84 eV per formula unit

---

NiEu2O4
Space group I4/mmm (No. 139), 14 atoms in the conventional cell
Cell: a = 3.757 Å, c = 12.016 Å
Eu ×4 at 0.0000 0.0000 0.6369
Ni ×2 at 0.5000 0.5000 0.5000
O ×4 at 0.5000 0.0000 0.0000
O ×4 at 0.5000 0.5000 0.6788
Volume 84.8 Å³ per formula unit, formation energy -18.91 eV per formula unit

---

SrNiSmEuO6
Space group R3 (No. 146), 30 atoms in the conventional cell
Cell: a = 5.761 Å, c = 13.383 Å
Sr ×3 at 0.3333 0.6667 0.4220
Sm ×3 at 0.3333 0.6667 0.1663
Eu ×3 at 0.3333 0.6667 0.8949
Ni ×3 at 0.3333 0.6667 0.6670
O ×9 at 0.2174 0.9286 0.0838
O ×9 at 0.4182 0.3830 0.2546
Volume 128.2 Å³ per formula unit, formation energy -26.37 eV per formula unit

---

NiEuSnWO6
Space group F-43m (No. 216), 40 atoms in the conventional cell
Cell: a = 7.855 Å
Eu ×4 at 0.0000 0.0000 0.5000
Ni ×4 at 0.7500 0.7500 0.7500
Sn ×4 at 0.5000 0.0000 0.5000
W ×4 at 0.2500 0.7500 0.7500
O ×24 at 0.0071 0.2500 0.2500
Volume 121.2 Å³ per formula unit, formation energy -20.93 eV per formula unit

---

SrNiEuO4
Space group Cmcm (No. 63), 28 atoms in the conventional cell
Cell: a = 5.313 Å, b = 12.001 Å, c = 5.341 Å
Sr ×4 at 0.5000 0.8948 0.2500
Eu ×4 at 0.0000 0.8836 0.7500
Ni ×4 at 0.0000 0.7514 0.2500
O ×4 at 0.5000 0.5748 0.7500
O ×4 at 0.0000 0.5922 0.2500
O ×8 at 0.7500 0.7500 0.5000
Volume 85.1 Å³ per formula unit, formation energy -17.57 eV per formula unit

---

SrNiTbEuO6
Space group F-43m (No. 216), 40 atoms in the conventional cell
Cell: a = 7.916 Å
Sr ×4 at 0.5000 0.5000 0.5000
Tb ×4 at 0.7500 0.7500 0.2500
Eu ×4 at 0.0000 0.0000 0.0000
Ni ×4 at 0.7500 0.2500 0.2500
O ×24 at 0.4850 0.7500 0.2500
Volume 124.0 Å³ per formula unit, formation energy -26.02 eV per formula unit

Relaxed crystal structures (±5 kJ/mol per atom)

Eu2NiSi3
Space group P3m1 (No. 156), 6 atoms in the conventional cell
Cell: a = 3.973 Å, c = 9.145 Å
Eu ×1 at 0.6667 0.3333 0.2356; neighbours 9 Si at 3.10–3.59 Å, 3 Ni at 3.14 Å, 8 Eu at 3.97–4.83 Å
Eu ×1 at 0.6667 0.3333 0.7641; neighbours 9 Si at 3.09–3.58 Å, 3 Ni at 3.15 Å, 8 Eu at 3.97–4.83 Å
Si ×1 at 0.0000 0.0000 0.4633; neighbours 3 Si at 2.39 Å, 6 Eu at 3.10–3.58 Å
Si ×1 at 0.3333 0.6667 0.9993; neighbours 3 Ni at 2.29 Å, 6 Eu at 3.14 Å
Si ×1 at 0.3333 0.6667 0.5370; neighbours 3 Si at 2.39 Å, 6 Eu at 3.09–3.59 Å
Ni ×1 at 0.0000 0.0000 0.0006; neighbours 3 Si at 2.29 Å, 6 Eu at 3.14 Å
Volume 125.0 Å³ per formula unit, formation energy -276 kJ/mol

---

Eu3Ni6Si2
Space group Im-3m (No. 229), 44 atoms in the conventional cell
Cell: a = 8.855 Å
Eu ×12 at 0.5000 0.5000 0.2142; neighbours 8 Ni at 2.86–2.94 Å, 4 Si at 3.15 Å, 5 Eu at 3.58–3.79 Å
Si ×8 at 0.7500 0.7500 0.2500; neighbours 6 Ni at 2.43 Å, 6 Eu at 3.15 Å
Ni ×24 at 0.8293 0.8293 0.5000; neighbours 2 Si at 2.43 Å, 6 Ni at 2.56–3.02 Å, 4 Eu at 2.86–2.94 Å
Volume 173.6 Å³ per formula unit, formation energy -382 kJ/mol

Mixtures of solids and their lowest-energy products at 0 K

2 EuO + Tl2O ⟶ 2 Tl + Eu2O3   −3.23 ± 0.14 eV
RhCl3 + CCl3: no products of lower energy found
BiI3 + Hg2I2: no products of lower energy found
EuN + Zr3N4: no products of lower energy found
BaTe + Sn: no products of lower energy found
LiF + W: no products of lower energy found
PtS2 + CeS2: no products of lower energy found
Rh2S3 + Pr2S3: no products of lower energy found

EuO + Sb2O5 ⟶ SbO2 + EuSbO4
Formation energies (kJ/mol): EuO -596; Sb2O5 -1018; SbO2 -461; EuSbO4 -1457.
ΔE = 1×(-461) + 1×(-1457) − 1×(-596) − 1×(-1018) = -304 ± 14 kJ/mol

2 PdSe + 3 Zn ⟶ Pd2Zn + 2 ZnSe
Formation energies (kJ/mol): PdSe -74.8; Zn 0.0; Pd2Zn -149.3; ZnSe -178.1.
ΔE = 1×(-149.3) + 2×(-178.1) − 2×(-74.8) − 3×(0.0) ≈ -356 ± 30 kJ/mol

BaS + Pd: no products of lower energy found

LuN + ErN: no products of lower energy found

PmBr3 + TcBr4: no products of lower energy found

3 MoCl4 + 4 Tb ⟶ 3 Mo + 4 TbCl3
Formation energies (kJ/mol): MoCl4 -462.7; Tb 0.0; Mo 0.0; TbCl3 -1012.5.
ΔE = 3×(0.0) + 4×(-1012.5) − 3×(-462.7) − 4×(0.0) ≈ -2662 ± 40 kJ/mol

PBr5 + 5 Ag ⟶ P + 5 AgBr
Formation energies (kJ/mol): PBr5 -191.3; Ag 0.0; P 0.0; AgBr -93.9.
ΔE = 1×(0.0) + 5×(-93.9) − 1×(-191.3) − 5×(0.0) ≈ -278 ± 20 kJ/mol

AsCl3 + CoCl2: no products of lower energy found

3 EuO + 2 Pt ⟶ Eu2O3 + EuPt2
Formation energies (kJ/mol): EuO -596; Pt 0; Eu2O3 -1667; EuPt2 -256.
ΔE = 1×(-1667) + 1×(-256) − 3×(-596) − 2×(0) = -135 ± 15 kJ/mol

TiSe2 + Li2Se: no products of lower energy found

TcCl4 + 2 Fe ⟶ Tc + 2 FeCl2
Formation energies (kJ/mol): TcCl4 -389.0; Fe 0.0; Tc 0.0; FeCl2 -345.4.
ΔE = 1×(0.0) + 2×(-345.4) − 1×(-389.0) − 2×(0.0) ≈ -302 ± 13 kJ/mol

ZnS + As2S3: no products of lower energy found

FeI2 + TlI ⟶ TlFeI3
Formation energies (kJ/mol): FeI2 -114; TlI -123; TlFeI3 -242.
ΔE = 1×(-242) − 1×(-114) − 1×(-123) = -5 ± 4 kJ/mol

2 EuO + 5 CeO2 ⟶ Ce5O9 + Eu2O3
Formation energies (kJ/mol): EuO -596.2; CeO2 -1103.4; Ce5O9 -5131.6; Eu2O3 -1667.0.
ΔE = 1×(-5131.6) + 1×(-1667.0) − 2×(-596.2) − 5×(-1103.4) ≈ -89 ± 30 kJ/mol

NdN + Hf ⟶ Nd + HfN
Formation energies (kJ/mol): NdN -305; Hf 0; Nd 0; HfN -357.
ΔE = 1×(0) + 1×(-357) − 1×(-305) − 1×(0) = -52 ± 20 kJ/mol

11 PbO + 22 Cs ⟶ 5 Cs2O + Cs4Pb9 + 2 Cs4PbO3
Formation energies (kJ/mol): PbO -217.4; Cs 0.0; Cs2O -339.2; Cs4Pb9 -309.8; Cs4PbO3 -1029.2.
ΔE = 5×(-339.2) + 1×(-309.8) + 2×(-1029.2) − 11×(-217.4) − 22×(0.0) ≈ -1673 ± 80 kJ/mol

SnS2 + Ag: no products of lower energy found

Pr2Te3 + 2 Na ⟶ Na2Te + 2 PrTe
Formation energies (kJ/mol): Pr2Te3 -830.1019; Na 0.0000; Na2Te -321.4727; PrTe -327.5600.
ΔE = 1×(-321.4727) + 2×(-327.5600) − 1×(-830.1019) − 2×(0.0000) ≈ -146 ± 30 kJ/mol

Numbers of O neighbours of Eu, 1428 sites with O alone

neighbours,share
12,33%
8,28%
6,14%
9,10%
7,9%
10,4%
other,2%

EuMO3 in Pm-3m (No. 221): M = V, Cr, Fe, Co and Cu (±3 kJ/mol per atom)

| compound | a (Å) | volume per formula unit (Å³) | M–O distance (Å) | energy of formation (kJ/mol) |
| --- | --- | --- | --- | --- |
| EuVO3 | 3.821 | 55.8 | 1.91 | -1456 |
| EuCrO3 | 3.799 | 54.8 | 1.90 | -1354 |
| EuFeO3 | 3.830 | 56.2 | 1.92 | -1172 |
| EuCoO3 | 3.711 | 51.1 | 1.86 | -1073 |
| EuCuO3 | 3.759 | 53.1 | 1.88 | -916 |

Reactions of solids, 0 K

EuO + Er2O3 → EuEr2O4   -0.04 ± 0.12 eV
Tl2Te + Dy2Te3 → 2 DyTlTe2   -0.53 ± 0.2 eV
2 LaBr3 + CsBr → CsLa2Br7   -0.02 ± 0.07 eV

Mixtures of solids and their lowest-energy products at 0 K

Eu2O3 + 2 Sm -> 2 Eu + Sm2O3   -36 ± 3 kcal/mol
NiF2 + 2 Rb -> Ni + 2 RbF   -109 ± 2 kcal/mol
Ga2Se3 + Sc2Se3: no products of lower energy found
Tb2S3 + Th -> 2 TbS + ThS   -30 ± 12 kcal/mol

EuAO3 in Pm-3m (No. 221): A = Si, Ge, Sn and Pb (±0.7 kcal/mol per atom)

| compound | a (Å) | energy of formation (kcal/mol) |
| --- | --- | --- |
| EuSiO3 | 3.643 | −360 |
| EuGeO3 | 3.790 | −297 |
| EuSnO3 | 4.033 | −295 |
| EuPbO3 | 4.193 | −213 |